## Relaxed crystal structure (computed, machine-learned potential, ±5 kJ/mol per atom)

### CaAl2H2Si4O12
Space group C2 (No. 5), 84 atoms in the conventional cell
Cell: a = 14.786 Å, b = 13.125 Å, c = 7.332 Å, β = 109.51 °
Ca ×4 at 0.2555 0.5999 0.7918; neighbours 4 O at 2.26–2.30 Å
Al ×4 at 0.1306 0.2939 0.2302; neighbours 4 O at 1.71–1.79 Å
Al ×4 at 0.6307 0.4052 0.2302; neighbours 4 O at 1.71–1.79 Å
Si ×4 at 0.2636 0.4828 0.3553; neighbours 4 O at 1.58–1.63 Å
Si ×4 at 0.2635 0.7161 0.3552; neighbours 4 O at 1.59–1.63 Å
Si ×4 at 0.9241 0.2177 0.1919; neighbours 4 O at 1.58–1.64 Å
Si ×4 at 0.4240 0.4814 0.1919; neighbours 4 O at 1.58–1.64 Å
H ×4 at 0.8798 0.6955 0.1196
H ×4 at 0.1082 0.7131 0.7762
O ×4 at 0.8593 0.2563 0.3180; neighbours 2 Si at 1.62 Å
O ×4 at 0.0150 0.9107 0.2294; neighbours 1 Si at 1.58 Å, 1 Al at 1.71 Å
O ×4 at 0.1435 0.2214 0.0358; neighbours 1 Si at 1.64 Å, 1 Al at 1.78 Å, 1 Ca at 2.26 Å
O ×4 at 0.9543 0.0995 0.2442; neighbours 2 Si at 1.62 Å
O ×4 at 0.7144 0.4817 0.4115; neighbours 1 Si at 1.63 Å, 1 Al at 1.79 Å, 1 Ca at 2.30 Å
O ×4 at 0.1725 0.7828 0.2424; neighbours 1 Si at 1.59 Å, 1 Al at 1.71 Å
O ×4 at 0.6441 0.4774 0.0356; neighbours 1 Si at 1.64 Å, 1 Al at 1.78 Å, 1 Ca at 2.27 Å
O ×4 at 0.0152 0.2881 0.2303; neighbours 1 Si at 1.58 Å, 1 Al at 1.71 Å
O ×4 at 0.7855 0.2174 0.5882; neighbours 1 Si at 1.63 Å, 1 Al at 1.79 Å, 1 Ca at 2.29 Å
O ×4 at 0.1730 0.4159 0.2427; neighbours 1 Si at 1.58 Å, 1 Al at 1.71 Å
O ×4 at 0.6402 0.4427 0.6809; neighbours 2 Si at 1.62 Å
O ×4 at 0.2426 0.5995 0.2756; neighbours 2 Si at 1.63 Å
Volume 335.3 Å³ per formula unit, formation energy -5975 kJ/mol